## Crystal structures (calculated, from a machine-learned potential, ±0.05 eV per atom)

Hg
Space group P-1 (No. 2), 1 atoms in the conventional cell
Cell: a = 2.971 Å, b = 2.973 Å, c = 2.980 Å, α = 103.27 °, β = 104.09 °, γ = 101.89 °
Hg ×1 at 0.0000 0.0000 0.0000; neighbours 6 Hg at 2.97 Å
Volume 23.9 Å³ per formula unit, formation energy 0.01 eV per formula unit

Li15Ni14O28
Space group P1 (No. 1), 57 atoms in the conventional cell
Cell: a = 2.895 Å, b = 5.006 Å, c = 33.901 Å, α = 87.24 °, β = 87.91 °, γ = 73.80 °
Li ×1 at 0.9375 0.1464 0.0404; neighbours 4 O at 1.80–1.97 Å
Li ×1 at 0.4671 0.0457 0.0897; neighbours 5 O at 1.83–2.12 Å
Li ×1 at 0.8863 0.1150 0.1515; neighbours 6 O at 2.02–2.33 Å
Li ×1 at 0.2997 0.1749 0.2196; neighbours 6 O at 1.99–2.22 Å
Li ×1 at 0.1625 0.3301 0.3598; neighbours 6 O at 2.01–2.24 Å
Li ×1 at 0.7215 0.2548 0.2897; neighbours 6 O at 2.01–2.24 Å
Li ×1 at 0.0185 0.4899 0.5006; neighbours 6 O at 2.01–2.24 Å
Li ×1 at 0.5791 0.4134 0.4304; neighbours 6 O at 2.01–2.24 Å
Li ×1 at 0.8751 0.6506 0.6414; neighbours 6 O at 2.01–2.24 Å
Li ×1 at 0.4336 0.5739 0.5712; neighbours 6 O at 2.01–2.25 Å
Li ×1 at 0.2929 0.7339 0.7120; neighbours 6 O at 2.01–2.24 Å
Li ×1 at 0.7345 0.8096 0.7821; neighbours 6 O at 2.01–2.24 Å
Li ×1 at 0.1555 0.8919 0.8523; neighbours 6 O at 2.00–2.23 Å
Li ×1 at 0.0918 0.0224 0.9811; neighbours 5 O at 1.84–2.44 Å
Li ×1 at 0.6126 0.9584 0.9206; neighbours 6 O at 1.95–2.34 Å
Ni ×1 at 0.7243 0.5983 0.0345; neighbours 6 O at 2.00–2.20 Å
Ni ×1 at 0.1844 0.5809 0.1109; neighbours 6 O at 1.89–2.13 Å
Ni ×1 at 0.5744 0.6379 0.1835; neighbours 6 O at 1.86–2.11 Å
Ni ×1 at 0.0109 0.7139 0.2540; neighbours 6 O at 1.89–2.09 Å
Ni ×1 at 0.4416 0.7921 0.3245; neighbours 6 O at 1.89–2.09 Å
Ni ×1 at 0.8708 0.8716 0.3950; neighbours 6 O at 1.89–2.08 Å
Ni ×1 at 0.2987 0.9516 0.4654; neighbours 6 O at 1.89–2.09 Å
Ni ×1 at 0.7266 0.0319 0.5359; neighbours 6 O at 1.89–2.08 Å
Ni ×1 at 0.1548 0.1123 0.6063; neighbours 6 O at 1.89–2.09 Å
Ni ×1 at 0.5837 0.1924 0.6767; neighbours 6 O at 1.89–2.08 Å
Ni ×1 at 0.0136 0.2720 0.7472; neighbours 6 O at 1.89–2.09 Å
Ni ×1 at 0.4436 0.3512 0.8177; neighbours 6 O at 1.89–2.09 Å
Ni ×1 at 0.8727 0.4304 0.8883; neighbours 6 O at 1.87–2.10 Å
Ni ×1 at 0.2989 0.5048 0.9601; neighbours 6 O at 1.89–2.10 Å
O ×1 at 0.3680 0.3217 0.0116; neighbours 4 Li at 1.92–2.44 Å, 3 Ni at 1.92–2.13 Å
O ×1 at 0.8518 0.3454 0.0900; neighbours 3 Ni at 1.89–2.20 Å, 4 Li at 1.97–2.33 Å
O ×1 at 0.1105 0.8014 0.0628; neighbours 3 Li at 1.80–2.12 Å, 3 Ni at 1.91–2.02 Å
O ×1 at 0.2487 0.3957 0.1627; neighbours 3 Ni at 1.90–2.11 Å, 3 Li at 2.02–2.17 Å
O ×1 at 0.5055 0.8151 0.1337; neighbours 3 Li at 1.83–2.21 Å, 3 Ni at 1.86–2.13 Å
O ×1 at 0.5948 0.4692 0.2345; neighbours 3 Ni at 1.88–2.09 Å, 3 Li at 1.99–2.22 Å
O ×1 at 0.9016 0.8829 0.2030; neighbours 3 Ni at 1.89–2.09 Å, 3 Li at 2.02–2.20 Å
O ×1 at 0.1149 0.5467 0.3053; neighbours 3 Ni at 1.89–2.09 Å, 3 Li at 2.02–2.18 Å
O ×1 at 0.4297 0.9574 0.2733; neighbours 3 Ni at 1.89–2.08 Å, 3 Li at 2.01–2.24 Å
O ×1 at 0.4530 0.6273 0.3759; neighbours 3 Ni at 1.89–2.08 Å, 3 Li at 2.01–2.24 Å
O ×1 at 0.7690 0.0373 0.3436; neighbours 3 Ni at 1.89–2.09 Å, 3 Li at 2.03–2.19 Å
O ×1 at 0.9719 0.7061 0.4464; neighbours 3 Ni at 1.89–2.09 Å, 3 Li at 2.03–2.19 Å
O ×1 at 0.2887 0.1158 0.4141; neighbours 3 Ni at 1.89–2.08 Å, 3 Li at 2.01–2.24 Å
O ×1 at 0.3088 0.7875 0.5168; neighbours 3 Ni at 1.89–2.08 Å, 3 Li at 2.01–2.24 Å
O ×1 at 0.6256 0.1970 0.4845; neighbours 3 Ni at 1.89–2.09 Å, 3 Li at 2.03–2.19 Å
O ×1 at 0.8276 0.8669 0.5873; neighbours 3 Ni at 1.89–2.09 Å, 3 Li at 2.02–2.19 Å
O ×1 at 0.1443 0.2763 0.5549; neighbours 3 Ni at 1.89–2.08 Å, 3 Li at 2.01–2.25 Å
O ×1 at 0.1656 0.9482 0.6577; neighbours 3 Ni at 1.89–2.08 Å, 3 Li at 2.01–2.24 Å
O ×1 at 0.4819 0.3578 0.6254; neighbours 3 Ni at 1.89–2.09 Å, 3 Li at 2.02–2.19 Å
O ×1 at 0.6861 0.0268 0.7281; neighbours 3 Ni at 1.89–2.09 Å, 3 Li at 2.03–2.19 Å
O ×1 at 0.0018 0.4367 0.6959; neighbours 3 Ni at 1.89–2.08 Å, 3 Li at 2.01–2.24 Å
O ×1 at 0.0252 0.1072 0.7985; neighbours 3 Ni at 1.89–2.08 Å, 3 Li at 2.01–2.24 Å
O ×1 at 0.3410 0.5174 0.7663; neighbours 3 Ni at 1.89–2.09 Å, 3 Li at 2.02–2.19 Å
O ×1 at 0.5464 0.1844 0.8689; neighbours 3 Ni at 1.89–2.10 Å, 3 Li at 2.03–2.19 Å
O ×1 at 0.8621 0.5955 0.8370; neighbours 3 Ni at 1.89–2.09 Å, 3 Li at 2.00–2.23 Å
O ×1 at 0.8767 0.2656 0.9389; neighbours 3 Li at 1.84–2.34 Å, 3 Ni at 1.87–2.10 Å
O ×1 at 0.2061 0.6729 0.9079; neighbours 3 Ni at 1.90–2.08 Å, 3 Li at 1.95–2.16 Å
O ×1 at 0.7183 0.7553 0.9778; neighbours 3 Ni at 1.89–2.09 Å, 3 Li at 1.93–2.14 Å
Volume 471.1 Å³ per formula unit, formation energy -88.66 eV per formula unit

Na14In6Nb2Si9S3O48
Space group P1 (No. 1), 246 atoms in the conventional cell
Cell: a = 9.004 Å, b = 15.606 Å, c = 22.150 Å, α = 89.53 °, β = 89.84 °, γ = 89.90 °
Na: neighbours 5 to 9 O at 2.20–3.04 Å
Nb: neighbours 6 O at 1.82–2.27 Å
In: neighbours 6 O at 2.02–2.71 Å
Si: neighbours 4 O at 1.58–1.72 Å
S: neighbours 4 O at 1.45–1.49 Å
O: neighbours 0 to 1 S at 1.45–1.49 Å, 0 to 1 In at 2.02–2.71 Å, 0 to 1 Si at 1.58–1.72 Å, 0 to 3 Na at 2.20–3.04 Å, 0 to 1 Nb at 1.82–2.27 Å
Volume 1037.4 Å³ per formula unit, formation energy -200.01 eV per formula unit

Na10Ga6Ta2Si7S5O48
Space group P1 (No. 1), 234 atoms in the conventional cell
Cell: a = 8.671 Å, b = 15.167 Å, c = 21.739 Å, α = 91.08 °, β = 90.37 °, γ = 90.09 °
Na: neighbours 5 to 8 O at 2.19–3.01 Å
Ta: neighbours 6 O at 1.84–2.22 Å
Ga: neighbours 4 to 6 O at 1.78–2.34 Å
Si: neighbours 4 O at 1.57–1.70 Å
S: neighbours 4 O at 1.43–1.52 Å
O: neighbours 0 to 1 Si at 1.57–1.70 Å, 0 to 1 Ga at 1.78–2.34 Å, 0 to 3 Na at 2.19–3.01 Å, 0 to 1 S at 1.43–1.52 Å, 0 to 1 Ta at 1.84–2.22 Å
Volume 952.8 Å³ per formula unit, formation energy -186.15 eV per formula unit

LaNi9Si4
Space group I4/mcm (No. 140), 56 atoms in the conventional cell
Cell: a = 7.824 Å, c = 11.411 Å
La ×4 at 0.5000 0.5000 0.2500; neighbours 16 Ni at 3.16–3.31 Å, 8 Si at 3.27 Å
Si ×16 at 0.8289 0.3289 0.1173; neighbours 9 Ni at 2.31–2.51 Å, 2 La at 3.27 Å
Ni ×16 at 0.2040 0.0695 0.5000; neighbours 6 Ni at 2.38–2.52 Å, 4 Si at 2.44–2.51 Å, 2 La at 3.31 Å
Ni ×16 at 0.6290 0.1290 0.1844; neighbours 4 Si at 2.31–2.49 Å, 7 Ni at 2.51–3.07 Å, 2 La at 3.16 Å
Ni ×4 at 0.0000 0.5000 0.0000; neighbours 4 Si at 2.32 Å, 8 Ni at 2.38–2.54 Å
Volume 174.6 Å³ per formula unit, formation energy -8.12 eV per formula unit
Same arrangement of atoms: CeNi9Si4, SrCu9Si4

Zn3Tl
Space group Pm-3m (No. 221), 4 atoms in the conventional cell
Cell: a = 4.172 Å
Tl ×1 at 0.0000 0.0000 0.0000; neighbours 12 Zn at 2.95 Å
Zn ×3 at 0.5000 0.0000 0.5000; neighbours 8 Zn at 2.95 Å, 4 Tl at 2.95 Å
Volume 72.6 Å³ per formula unit, formation energy 0.64 eV per formula unit
Same arrangement of atoms: Gd3Y, Tb3Y, PtIn3, BaYb3

LiBa3Ti5Sb3O21
Space group P1 (No. 1), 66 atoms in the conventional cell
Cell: a = 9.008 Å, b = 9.015 Å, c = 11.653 Å, α = 89.87 °, β = 89.85 °, γ = 60.08 °
Ba: neighbours 13 O at 2.66–3.56 Å
Li: neighbours 3 O at 1.84–1.87 Å
Ti: neighbours 6 O at 1.79–2.19 Å
Sb: neighbours 6 O at 1.94–2.02 Å
O: neighbours 0 to 1 Li at 1.84–1.87 Å, 0 to 3 Ti at 1.79–2.19 Å, 1 to 3 Ba at 2.66–3.56 Å, 0 to 2 Sb at 1.94–2.02 Å
Volume 410.1 Å³ per formula unit, formation energy -93.35 eV per formula unit

LiCa2Cd
Space group Fm-3m (No. 225), 16 atoms in the conventional cell
Cell: a = 7.717 Å
Li ×4 at 0.0000 0.0000 0.5000; neighbours 8 Ca at 3.34 Å
Ca ×8 at 0.7500 0.7500 0.2500; neighbours 4 Li at 3.34 Å, 4 Cd at 3.34 Å, 6 Ca at 3.86 Å
Cd ×4 at 0.5000 0.0000 0.5000; neighbours 8 Ca at 3.34 Å
Volume 114.9 Å³ per formula unit, formation energy -0.63 eV per formula unit
Same arrangement of atoms: Sc2AgZn, Ho2OsGa, MgLa2Al, Er2ZnTl